Polymorphs of Mg14MoNi (calculated, from a machine-learned potential, ±10 kJ/mol)

a) P-6m2, 323.4 Å³ per formula unit, relative energy 38.6 kJ/mol; a = 6.179 Å, c = 9.782 Å
   Mg: 10 to 12 Mg at 2.91–3.27 Å, 0 to 2 Ni at 2.94–3.09 Å, 0 to 2 Mo at 2.99–3.09 Å
   Ni: 12 Mg at 2.94–3.09 Å
   Mo: 12 Mg at 2.99–3.09 Å
b) Pm, 335.6 Å³ per formula unit, relative energy 0.0 kJ/mol; a = 5.937 Å, b = 9.454 Å, c = 6.210 Å, β = 105.7 °
   Mg: 9 to 11 Mg at 2.92–3.48 Å, 0 to 1 Ni at 2.68–3.02 Å, 0 to 2 Mo at 2.80–3.50 Å
   Ni: 1 Mo at 2.39 Å, 8 Mg at 2.68–3.02 Å
   Mo: 1 Ni at 2.39 Å, 11 Mg at 2.80–3.50 Å

* * *

Polymorphs of Mg14MoSn (±7 meV/atom)

1) P-6m2, 341.6 Å³ per formula unit, relative energy 0 meV/atom; a = 6.264 Å, c = 10.051 Å
   Mg: 10 to 12 Mg at 3.02–3.25 Å, 0 to 2 Sn at 3.13 Å, 0 to 2 Mo at 2.99–3.13 Å
   Sn: 12 Mg at 3.13 Å
   Mo: 12 Mg at 2.99–3.13 Å
2) Amm2, 341.6 Å³ per formula unit, relative energy 8 meV/atom; a = 10.226 Å, b = 6.149 Å, c = 10.866 Å
   Mg: 8 to 12 Mg at 2.99–3.22 Å, 0 to 2 Sn at 3.06–3.18 Å, 0 to 2 Mo at 3.01–3.13 Å
   Sn: 10 Mg at 3.06–3.18 Å, 2 Mo at 3.07 Å
   Mo: 10 Mg at 3.01–3.13 Å, 2 Sn at 3.07 Å

* * *

Polymorphs of Mg14MoZn (±2 kcal/mol)

a) Amm2, 334.7 Å³ per formula unit, relative energy 0.8 kcal/mol
   Mg: 8 to 12 Mg at 2.99–3.23 Å, 0 to 2 Mo at 2.92–3.16 Å, 0 to 2 Zn at 2.94–3.15 Å
   Zn: 10 Mg at 2.94–3.15 Å, 2 Mo at 3.11 Å
   Mo: 10 Mg at 2.92–3.16 Å, 2 Zn at 3.11 Å
b) P-6m2, 333.9 Å³ per formula unit, relative energy 0.0 kcal/mol
   Mg: 10 to 12 Mg at 2.97–3.26 Å, 0 to 2 Zn at 3.05–3.11 Å, 0 to 2 Mo at 2.98–3.11 Å
   Zn: 12 Mg at 3.05–3.11 Å
   Mo: 12 Mg at 2.98–3.11 Å

* * *

Polymorphs of Mg14NbC (±10 kJ/mol)

a) P1, 344.4 Å³ per formula unit, relative energy 0.0 kJ/mol
   Mg: 9 to 11 Mg at 2.93–3.42 Å, 0 to 1 C at 2.23–2.30 Å, 0 to 2 Nb at 2.97–3.44 Å
   Nb: 1 C at 1.98 Å, 12 Mg at 2.97–3.44 Å
   C: 1 Nb at 1.98 Å, 5 Mg at 2.23–2.30 Å

b) Amm2, 349.8 Å³ per formula unit, relative energy 143.7 kJ/mol
   Mg: 10 to 12 Mg at 2.98–3.33 Å, 0 to 2 Nb at 2.99–3.19 Å, 0 to 1 C at 2.14–2.16 Å
   Nb: 12 Mg at 2.99–3.19 Å
   C: 5 Mg at 2.14–2.16 Å

* * *

Polymorphs of Mg14NbCO16 (±20 kJ/mol)

A) Pmm2, 307.2 Å³ per formula unit, energy above the lowest 49.1 kJ/mol; a = 8.523 Å, b = 8.703 Å, c = 4.141 Å
   Mg: 6 O at 1.92–2.30 Å
   Nb: 6 O at 2.07–2.20 Å
   C: 1 O at 1.31 Å
   O: 4 to 6 Mg at 1.92–2.30 Å, 0 to 2 Nb at 2.07–2.20 Å, 0 to 1 C at 1.31 Å

B) Pm, 312.7 Å³ per formula unit, energy above the lowest 0.0 kJ/mol; a = 4.174 Å, b = 8.583 Å, c = 8.728 Å, β = 90.6 °
   Mg: 5 to 6 O at 1.92–2.29 Å
   Nb: 6 O at 1.93–2.16 Å
   C: 1 O at 1.33 Å
   O: 3 to 6 Mg at 1.92–2.29 Å, 0 to 2 Nb at 1.93–2.16 Å, 0 to 1 C at 1.33 Å

* * *

Polymorphs of Mg14NbCo (±2 kcal/mol)

A) P-6m2, 331.4 Å³ per formula unit, relative energy 7.5 kcal/mol; a = 6.231 Å, c = 9.855 Å
   Mg: 10 to 12 Mg at 2.95–3.28 Å, 0 to 2 Co at 2.95–3.12 Å, 0 to 2 Nb at 3.04–3.12 Å
   Nb: 12 Mg at 3.04–3.12 Å
   Co: 12 Mg at 2.95–3.12 Å
B) Pm, 336.3 Å³ per formula unit, relative energy 0.0 kcal/mol; a = 6.190 Å, b = 9.903 Å, c = 6.203 Å, β = 117.8 °
   Mg: 8 to 12 Mg at 2.88–3.42 Å, 0 to 2 Nb at 2.88–3.24 Å, 0 to 2 Co at 2.82–3.42 Å
   Nb: 1 Co at 2.41 Å, 10 Mg at 2.88–3.24 Å
   Co: 1 Nb at 2.41 Å, 10 Mg at 2.82–3.42 Å